# Polymorphs of InTaSe2 (computed, ±3 kJ/mol)

a) P-6m2, 92.5 Å³ per formula unit, relative energy 1.3 kJ/mol; a = 3.396 Å, c = 9.265 Å
   Ta (0.667, 0.333, 0.000): 6 Se at 2.57 Å
   In (0.333, 0.667, 0.500): 2 Se at 2.96 Å
   Se (0.333, 0.667, 0.180): 3 Ta at 2.57 Å, 1 In at 2.96 Å

b) P-6m2, 87.2 Å³ per formula unit, relative energy 0.0 kJ/mol; a = 3.445 Å, c = 8.485 Å
   Ta (0.333, 0.667, 0.000): 6 Se at 2.59 Å
   In (0.333, 0.667, 0.500): 6 Se at 3.26 Å
   Se (0.000, 0.000, 0.196): 3 Ta at 2.59 Å, 3 In at 3.26 Å

# Crystal structures (±0.05 eV per atom)

### Na5InTa3Si5PO24
Space group P1 (No. 1), 117 atoms in the conventional cell
Cell: a = 8.908 Å, b = 8.911 Å, c = 22.016 Å, α = 90.00 °, β = 90.26 °, γ = 119.95 °
Na: neighbours 6 to 8 O at 2.25–3.05 Å
Ta: neighbours 6 O at 1.88–2.10 Å
In: neighbours 6 O at 2.04–2.26 Å
Si: neighbours 4 O at 1.57–1.68 Å
P: neighbours 4 O at 1.51–1.57 Å
O: neighbours 0 to 1 Si at 1.57–1.68 Å, 0 to 1 In at 2.04–2.26 Å, 0 to 3 Na at 2.25–3.05 Å, 0 to 1 P at 1.51–1.57 Å, 0 to 1 Ta at 1.88–2.10 Å
Volume 504.7 Å³ per formula unit, formation energy −111.13 eV per formula unit

### Ba3ZnNb2O9
Space group P-3m1 (No. 164), 15 atoms in the conventional cell
Cell: a = 5.758 Å, c = 7.072 Å
Ba ×2 at 0.6667 0.3333 0.3343; neighbours 12 O at 2.88–2.90 Å
Ba ×1 at 0.0000 0.0000 0.0000; neighbours 12 O at 2.86 Å
Nb ×2 at 0.3333 0.6667 0.1776; neighbours 6 O at 1.91–2.08 Å
Zn ×1 at 0.0000 0.0000 0.5000; neighbours 6 O at 2.12 Å
O ×6 at 0.8279 0.1721 0.6758; neighbours 1 Nb at 1.91 Å, 1 Zn at 2.12 Å, 4 Ba at 2.86–2.90 Å
O ×3 at 0.5000 0.0000 0.0000; neighbours 2 Nb at 2.08 Å, 4 Ba at 2.88 Å
Volume 203.1 Å³ per formula unit, formation energy −46.16 eV per formula unit

### ZrPdZn2
Space group Amm2 (No. 38), 8 atoms in the conventional cell
Cell: a = 4.204 Å, b = 2.849 Å, c = 11.001 Å
Zr ×2 at 0.5000 0.0000 0.7003; neighbours 7 Zn at 2.80–3.09 Å, 4 Pd at 2.82 Å, 4 Zr at 2.85–4.20 Å
Zn ×2 at 0.5000 0.5000 0.9454; neighbours 2 Pd at 2.57 Å, 6 Zn at 2.75–2.85 Å, 3 Zr at 2.80–3.05 Å
Zn ×2 at 0.0000 0.0000 0.0409; neighbours 6 Zn at 2.75–2.85 Å, 3 Pd at 2.90–2.97 Å, 4 Zr at 3.09 Å
Pd ×2 at 0.0000 0.5000 0.8111; neighbours 5 Zn at 2.57–2.97 Å, 4 Zr at 2.82 Å, 2 Pd at 2.85 Å
Volume 65.9 Å³ per formula unit, formation energy −1.34 eV per formula unit

# Crystal structures (±3 kJ/mol per atom)

### K2Ta3S6
Space group R32 (No. 155), 66 atoms in the conventional cell
Cell: a = 5.824 Å, c = 47.063 Å
K ×6 at 0.0000 0.0000 0.9163
K ×6 at 0.6667 0.3333 0.9162
Ta ×3 at 0.0000 0.0000 0.0000
Ta ×6 at 0.6667 0.3333 0.6668
Ta ×9 at 0.9988 0.3333 0.8333
S ×18 at 0.0031 0.6673 0.8661
S ×18 at 0.0023 0.6669 0.9672
Volume 230.4 Å³ per formula unit, formation energy -1482 kJ/mol

### K4Ta2S11
Space group P-1 (No. 2), 34 atoms in the conventional cell
Cell: a = 7.436 Å, b = 11.381 Å, c = 11.388 Å, α = 68.08 °, β = 86.49 °, γ = 82.45 °
K ×2 at 0.2436 0.6698 0.9333
K ×2 at 0.7447 0.3653 0.5086
K ×2 at 0.4646 0.2010 0.8223
K ×2 at 0.7971 0.9635 0.3884
Ta ×2 at 0.2531 0.3626 0.3370
Ta ×2 at 0.3452 0.1366 0.1949
S ×2 at 0.1530 0.9772 0.1917
S ×2 at 0.6044 0.0765 0.1099
S ×2 at 0.2188 0.3406 0.5414
S ×2 at 0.9516 0.7932 0.6712
S ×2 at 0.6681 0.6280 0.9119
S ×2 at 0.7191 0.0650 0.6356
S ×2 at 0.0529 0.6006 0.7428
S ×2 at 0.7607 0.4014 0.7667
S ×2 at 0.4883 0.1816 0.3644
S ×2 at 0.1737 0.2832 0.0099
S ×2 at 0.5006 0.5037 0.7443
Volume 443.1 Å³ per formula unit, formation energy -1761 kJ/mol

### K3Ta2S11
Space group P2_1/c (No. 14), 64 atoms in the conventional cell
Cell: a = 7.537 Å, b = 8.686 Å, c = 24.431 Å, β = 98.68 °
K ×4 at 0.1976 0.7616 0.4893
K ×4 at 0.2650 0.2395 0.6697
K ×4 at 0.2348 0.7115 0.1847
Ta ×4 at 0.2245 0.3255 0.9222
Ta ×4 at 0.3259 0.4634 0.3310
S ×4 at 0.0122 0.5162 0.0846
S ×4 at 0.1746 0.3820 0.4852
S ×4 at 0.4938 0.9786 0.2334
S ×4 at 0.7508 0.6774 0.1788
S ×4 at 0.9694 0.5236 0.7263
S ×4 at 0.5651 0.9590 0.6285
S ×4 at 0.4757 0.6357 0.5891
S ×4 at 0.9356 0.5803 0.5973
S ×4 at 0.5218 0.1005 0.0889
S ×4 at 0.1318 0.8134 0.8074
S ×4 at 0.4112 0.0869 0.5088
Volume 395.3 Å³ per formula unit, formation energy -1519 kJ/mol

### KTaS5
Space group P2_1/c (No. 14), 56 atoms in the conventional cell
Cell: a = 14.942 Å, b = 6.381 Å, c = 15.444 Å, β = 120.70 °
K ×4 at 0.3488 0.6418 0.4314
K ×4 at 0.1489 0.1441 0.5842
Ta ×4 at 0.0367 0.0559 0.2439
Ta ×4 at 0.4639 0.9192 0.7078
S ×4 at 0.2096 0.2066 0.3096
S ×4 at 0.4445 0.0856 0.5521
S ×4 at 0.0557 0.8946 0.1061
S ×4 at 0.2917 0.7587 0.6011
S ×4 at 0.3855 0.2426 0.1248
S ×4 at 0.5433 0.8651 0.1626
S ×4 at 0.0452 0.6607 0.8805
S ×4 at 0.8870 0.2827 0.7645
S ×4 at 0.6299 0.3570 0.2529
S ×4 at 0.1300 0.1683 0.8758
Volume 158.3 Å³ per formula unit, formation energy -634 kJ/mol

# Crystal structure (±0.03 eV per atom)

### K2NaTaF6
Space group C2/m (No. 12), 20 atoms in the conventional cell
Cell: a = 10.305 Å, b = 5.734 Å, c = 6.295 Å, β = 125.68 °
K ×4 at 0.7530 0.0000 0.2563; neighbours 11 F at 2.66–3.39 Å
Na ×2 at 0.0000 0.5000 0.5000; neighbours 6 F at 2.24–2.26 Å
Ta ×2 at 0.0000 0.0000 0.0000; neighbours 6 F at 2.05–2.08 Å
F ×4 at 0.2609 0.5000 0.8411; neighbours 1 Ta at 2.05 Å, 1 Na at 2.26 Å, 3 K at 2.66–2.92 Å
F ×8 at 0.0431 0.7753 0.2947; neighbours 1 Ta at 2.08 Å, 1 Na at 2.24 Å, 4 K at 2.67–3.39 Å
Volume 151.1 Å³ per formula unit, formation energy -29.31 eV per formula unit

# Polymorphs of K3Ta2S11 (±2 kcal/mol)

1) P2_1/c, 395.3 Å³ per formula unit, energy above the lowest 0.0 kcal/mol; a = 7.537 Å, b = 8.686 Å, c = 24.431 Å, β = 98.7 °
   K: 9 to 11 S at 3.13–3.92 Å
   Ta: 7 S at 2.23–2.85 Å
   S: 1 to 2 Ta at 2.23–2.85 Å, 2 to 4 K at 3.13–3.92 Å, 0 to 1 S at 2.08–2.10 Å
2) C2/c, 410.4 Å³ per formula unit, energy above the lowest 0.4 kcal/mol; a = 35.369 Å, b = 7.822 Å, c = 12.077 Å, β = 100.7 °
   K: 9 to 11 S at 3.20–3.99 Å
   Ta: 7 S at 2.22–2.86 Å
   S: 1 to 2 Ta at 2.22–2.86 Å, 2 to 4 K at 3.20–3.99 Å, 0 to 1 S at 2.07–2.09 Å

# Crystal structures (±0.05 eV per atom)

KTaP4O13
Space group P2_12_12_1 (No. 19), 76 atoms in the conventional cell
Cell: a = 7.022 Å, b = 8.401 Å, c = 17.726 Å
K ×4 at 0.2399 0.8023 0.9746; neighbours 8 O at 2.60–3.32 Å
Ta ×4 at 0.2757 0.7827 0.7104; neighbours 6 O at 1.91–1.99 Å
P ×4 at 0.1003 0.1587 0.6793; neighbours 4 O at 1.46–1.58 Å
P ×4 at 0.4008 0.4025 0.6637; neighbours 4 O at 1.46–1.59 Å
P ×4 at 0.4455 0.7841 0.4273; neighbours 4 O at 1.45–1.60 Å
P ×4 at 0.5839 0.8945 0.5738; neighbours 4 O at 1.45–1.59 Å
O ×4 at 0.0527 0.1566 0.5992; neighbours 1 P at 1.46 Å, 2 K at 2.67–2.73 Å
O ×4 at 0.1890 0.0047 0.7108; neighbours 1 P at 1.54 Å, 1 Ta at 1.96 Å
O ×4 at 0.0684 0.6992 0.7678; neighbours 1 P at 1.55 Å, 1 Ta at 1.91 Å
O ×4 at 0.3967 0.4029 0.5816; neighbours 1 P at 1.46 Å, 2 K at 2.74–2.87 Å
O ×4 at 0.4158 0.8310 0.8010; neighbours 1 P at 1.55 Å, 1 Ta at 1.93 Å, 1 K at 3.32 Å
O ×4 at 0.2422 0.2960 0.7033; neighbours 2 P at 1.58 Å
O ×4 at 0.3693 0.5646 0.7023; neighbours 1 P at 1.54 Å, 1 Ta at 1.95 Å
O ×4 at 0.9980 0.1642 0.1483; neighbours 1 P at 1.52 Å, 1 Ta at 1.98 Å
O ×4 at 0.6933 0.1352 0.0781; neighbours 2 P at 1.59 Å
O ×4 at 0.9903 0.2306 0.0134; neighbours 2 P at 1.59 Å
O ×4 at 0.9572 0.9408 0.0545; neighbours 1 P at 1.45 Å, 2 K at 2.60–2.70 Å
O ×4 at 0.3765 0.2352 0.1160; neighbours 1 P at 1.52 Å, 1 Ta at 1.99 Å
O ×4 at 0.1457 0.0669 0.9064; neighbours 1 P at 1.45 Å, 1 K at 2.62 Å
Volume 261.4 Å³ per formula unit, formation energy -49.13 eV per formula unit

SmHoIn2
Space group Fm-3m (No. 225), 16 atoms in the conventional cell
Cell: a = 7.487 Å
Sm ×4 at 0.5000 0.5000 0.5000; neighbours 8 In at 3.24 Å, 6 Ho at 3.74 Å
Ho ×4 at 0.0000 0.5000 0.5000; neighbours 8 In at 3.24 Å, 6 Sm at 3.74 Å
In ×8 at 0.7500 0.7500 0.7500; neighbours 4 Sm at 3.24 Å, 4 Ho at 3.24 Å
Volume 104.9 Å³ per formula unit, formation energy -2.42 eV per formula unit

YH24B3N4
Space group Pnma (No. 62), 128 atoms in the conventional cell
Cell: a = 11.689 Å, b = 12.076 Å, c = 7.837 Å
Y ×4 at 0.8466 0.7500 0.9702; neighbours 6 H at 2.28–2.35 Å, 4 N at 2.46–2.48 Å, 3 B at 2.78 Å
B ×4 at 0.8894 0.2500 0.5138; neighbours 4 H at 1.21–1.24 Å, 1 Y at 2.78 Å
B ×8 at 0.6551 0.0324 0.3493; neighbours 4 H at 1.21–1.23 Å, 1 Y at 2.79 Å
H ×8 at 0.8034 0.8189 0.6112; neighbours 1 N at 1.02 Å
H ×4 at 0.9235 0.7500 0.6042; neighbours 1 N at 1.02 Å
H ×8 at 0.9097 0.1818 0.9728; neighbours 1 N at 1.02 Å
H ×4 at 0.9128 0.2500 0.1528; neighbours 1 N at 1.02 Å
H ×8 at 0.9330 0.9435 0.1626; neighbours 1 N at 1.02 Å
H ×8 at 0.9293 0.8518 0.3125; neighbours 1 N at 1.02 Å
H ×8 at 0.8117 0.9149 0.2511; neighbours 1 N at 1.02 Å
H ×4 at 0.8394 0.2500 0.3751; neighbours 1 B at 1.23 Å, 1 Y at 2.30 Å
H ×8 at 0.9448 0.3345 0.5226; neighbours 1 B at 1.21 Å
H ×4 at 0.8175 0.2500 0.6298; neighbours 1 B at 1.24 Å, 1 Y at 2.29 Å
H ×8 at 0.7378 0.0863 0.3999; neighbours 1 B at 1.23 Å, 1 Y at 2.28 Å
H ×8 at 0.5675 0.0885 0.3623; neighbours 1 B at 1.23 Å, 1 Y at 2.35 Å
H ×8 at 0.6685 0.0077 0.2011; neighbours 1 B at 1.21 Å
H ×8 at 0.6476 0.9525 0.4426; neighbours 1 B at 1.21 Å
N ×4 at 0.8435 0.7500 0.6555; neighbours 3 H at 1.02 Å, 1 Y at 2.47 Å
N ×4 at 0.9431 0.2500 0.0310; neighbours 3 H at 1.02 Å, 1 Y at 2.46 Å
N ×8 at 0.8857 0.8795 0.2088; neighbours 3 H at 1.02 Å, 1 Y at 2.48 Å
Volume 276.6 Å³ per formula unit, formation energy -11.36 eV per formula unit

Sc2IrNi
Space group Fm-3m (No. 225), 16 atoms in the conventional cell
Cell: a = 6.368 Å
Sc ×8 at 0.7500 0.2500 0.2500; neighbours 4 Ir at 2.76 Å, 4 Ni at 2.76 Å, 6 Sc at 3.18 Å
Ni ×4 at 0.0000 0.5000 0.0000; neighbours 8 Sc at 2.76 Å, 6 Ir at 3.18 Å
Ir ×4 at 0.0000 0.0000 0.0000; neighbours 8 Sc at 2.76 Å, 6 Ni at 3.18 Å
Volume 64.5 Å³ per formula unit, formation energy -3.19 eV per formula unit

Mg2MnGe2
Space group C2/m (No. 12), 10 atoms in the conventional cell
Cell: a = 4.564 Å, b = 3.959 Å, c = 10.148 Å, β = 102.41 °
Mg ×4 at 0.3062 0.0000 0.6208; neighbours 4 Ge at 2.85–3.10 Å, 8 Mg at 3.02–3.32 Å
Mn ×2 at 0.0000 0.5000 0.0000; neighbours 8 Ge at 2.61–2.87 Å, 4 Mn at 3.02 Å
Ge ×4 at 0.0868 0.0000 0.1722; neighbours 4 Mn at 2.61–2.87 Å, 4 Mg at 2.85–3.10 Å
Volume 89.6 Å³ per formula unit, formation energy 0.03 eV per formula unit

Na3LiTi2H4Si4O16
Space group C2/c (No. 15), 120 atoms in the conventional cell
Cell: a = 28.376 Å, b = 8.536 Å, c = 5.177 Å, β = 91.01 °
Na ×8 at 0.1655 0.8132 0.1157; neighbours 8 O at 2.32–2.68 Å
Na ×4 at 0.0000 0.6460 0.7500; neighbours 6 O at 2.32–2.55 Å
Li ×4 at 0.0000 0.9898 0.2500; neighbours 4 O at 2.00 Å
Ti ×8 at 0.1647 0.5947 0.6262; neighbours 6 O at 1.80–2.13 Å
Si ×8 at 0.2636 0.5929 0.2917; neighbours 4 O at 1.59–1.64 Å
Si ×8 at 0.0922 0.9010 0.5420; neighbours 4 O at 1.58–1.66 Å
H ×8 at 0.0441 0.6794 0.2588; neighbours 1 O at 0.97 Å
H ×8 at 0.0771 0.5917 0.0734; neighbours 1 O at 0.97 Å
O ×8 at 0.2152 0.9856 0.4426; neighbours 2 Si at 1.64 Å, 2 Na at 2.41–2.63 Å
O ×8 at 0.2138 0.7377 0.7456; neighbours 1 Si at 1.59 Å, 1 Ti at 1.94 Å, 1 Na at 2.46 Å
O ×8 at 0.1252 0.7495 0.4875; neighbours 1 Si at 1.62 Å, 1 Ti at 1.87 Å, 1 Na at 2.32 Å
O ×8 at 0.0373 0.8721 0.5183; neighbours 1 Si at 1.58 Å, 2 Li at 2.00 Å, 1 Na at 2.51 Å
O ×8 at 0.1356 0.5718 0.9310; neighbours 2 Ti at 1.80–1.92 Å, 1 Na at 2.42 Å
O ×8 at 0.1099 0.9690 0.8257; neighbours 2 Si at 1.65 Å, 2 Na at 2.53–2.68 Å
O ×8 at 0.2068 0.5842 0.2890; neighbours 1 Si at 1.61 Å, 2 Ti at 2.10–2.13 Å, 1 Na at 2.44 Å
O ×8 at 0.0443 0.6017 0.1227; neighbours 2 H at 0.97 Å, 2 Na at 2.32–2.55 Å
Volume 313.5 Å³ per formula unit, formation energy -79.16 eV per formula unit

# KNaRTaO5, R = La, Pr, Nd, Sm, Eu and Gd, space group P4/nmm (No. 129) (±0.7 kcal/mol per atom)

KNaLaTaO5: a 5.780 Å; c 8.245 Å; volume per formula unit 137.7 Å³; R–O distance 2.51 Å; formation energy from the elements -626 kcal/mol. KNaPrTaO5: a 5.722 Å; c 8.217 Å; volume per formula unit 134.5 Å³; R–O distance 2.47 Å; formation energy from the elements -624 kcal/mol. KNaNdTaO5: a 5.703 Å; c 8.214 Å; volume per formula unit 133.6 Å³; R–O distance 2.46 Å; formation energy from the elements -625 kcal/mol. KNaSmTaO5: a 5.672 Å; c 8.197 Å; volume per formula unit 131.8 Å³; R–O distance 2.44 Å; formation energy from the elements -624 kcal/mol. KNaEuTaO5: a 5.658 Å; c 8.196 Å; volume per formula unit 131.2 Å³; R–O distance 2.43 Å; formation energy from the elements -604 kcal/mol. KNaGdTaO5: a 5.645 Å; c 8.189 Å; volume per formula unit 130.5 Å³; R–O distance 2.42 Å; formation energy from the elements -624 kcal/mol.

# Polymorphs of K4Ta2S11 (±3 kcal/mol)

a) Pca2_1, 430.2 Å³ per formula unit, energy above the lowest 2.4 kcal/mol; a = 13.050 Å, b = 7.390 Å, c = 17.845 Å
   K: 9 to 10 S at 3.03–4.04 Å
   Ta: 7 S at 2.23–2.81 Å
   S: 0 to 1 S at 2.08 Å, 1 to 2 Ta at 2.23–2.81 Å, 2 to 4 K at 3.03–4.04 Å
b) P-1, 443.1 Å³ per formula unit, energy above the lowest 0.0 kcal/mol; a = 7.436 Å, b = 11.381 Å, c = 11.388 Å, α = 68.1 °, β = 86.5 °, γ = 82.4 °
   K: 8 to 10 S at 3.05–3.94 Å
   Ta: 7 S at 2.24–2.82 Å
   S: 0 to 1 S at 2.08–2.10 Å, 1 to 2 Ta at 2.24–2.82 Å, 2 to 5 K at 3.05–3.94 Å